## Crystal structures (computed, ±5 kJ/mol per atom)

MnPt2Cu
Space group Fm-3m (No. 225), 16 atoms in the conventional cell
Cell: a = 6.058 Å
Mn ×4 at 0.0000 0.0000 0.0000; neighbours 8 Pt at 2.62 Å, 6 Cu at 3.03 Å
Cu ×4 at 0.5000 0.0000 0.0000; neighbours 8 Pt at 2.62 Å, 6 Mn at 3.03 Å
Pt ×8 at 0.2500 0.2500 0.2500; neighbours 4 Cu at 2.62 Å, 4 Mn at 2.62 Å, 6 Pt at 3.03 Å
Volume 55.6 Å³ per formula unit, formation energy -144 kJ/mol

---

Mn2PtCuSb2
Space group R3m (No. 160), 18 atoms in the conventional cell
Cell: a = 4.347 Å, c = 21.229 Å
Mn ×3 at 0.3333 0.6667 0.4172; neighbours 3 Cu at 2.66 Å, 1 Pt at 2.66 Å, 6 Sb at 3.04–3.06 Å
Mn ×3 at 0.6667 0.3333 0.5831; neighbours 1 Cu at 2.65 Å, 3 Pt at 2.67 Å, 6 Sb at 3.09 Å
Cu ×3 at 0.6667 0.3333 0.4580; neighbours 4 Sb at 2.61–2.65 Å, 4 Mn at 2.65 Å
Sb ×3 at 0.6667 0.3333 0.3349; neighbours 1 Cu at 2.61 Å, 3 Pt at 2.67 Å, 6 Mn at 3.06–3.09 Å
Sb ×3 at 0.0000 0.0000 0.4982; neighbours 3 Cu at 2.65 Å, 1 Pt at 2.70 Å, 6 Mn at 3.04–3.09 Å
Pt ×3 at 0.0000 0.0000 0.6253; neighbours 4 Mn at 2.66 Å, 4 Sb at 2.67–2.70 Å
Volume 115.8 Å³ per formula unit, formation energy -195 kJ/mol

---

RbCu3MnSe4
Space group P-43m (No. 215), 9 atoms in the conventional cell
Cell: a = 6.094 Å
Rb ×1 at 0.5000 0.5000 0.5000; neighbours 4 Se at 2.98 Å
Mn ×1 at 0.0000 0.0000 0.0000; neighbours 4 Se at 2.30 Å
Cu ×3 at 0.0000 0.5000 0.0000; neighbours 4 Se at 2.55 Å
Se ×4 at 0.2176 0.2176 0.2176; neighbours 1 Mn at 2.30 Å, 3 Cu at 2.55 Å, 1 Rb at 2.98 Å
Volume 226.4 Å³ per formula unit, formation energy -358 kJ/mol

---

MnRh2Cu
Space group C2/m (No. 12), 8 atoms in the conventional cell
Cell: a = 8.596 Å, b = 2.722 Å, c = 4.651 Å, β = 101.08 °
Mn ×2 at 0.5000 0.5000 0.0000; neighbours 6 Rh at 2.62–2.65 Å, 4 Cu at 2.69 Å, 2 Mn at 2.72 Å
Cu ×2 at 0.0000 0.5000 0.5000; neighbours 6 Rh at 2.62 Å, 4 Mn at 2.69 Å, 2 Cu at 2.72 Å
Rh ×4 at 0.2493 0.5000 0.2537; neighbours 3 Cu at 2.62 Å, 3 Mn at 2.62–2.65 Å, 6 Rh at 2.66–2.73 Å
Volume 53.4 Å³ per formula unit, formation energy -39 kJ/mol